## Polymorphs of CaSi2 (calculated, from a machine-learned potential, ±0.5 kcal/mol)

1) P6/mmm, 60.8 Å³ per formula unit, relative energy 8.8 kcal/mol
   Ca: 12 Si at 3.17 Å, 8 Ca at 4.06–4.26 Å
   Si: 3 Si at 2.34 Å, 6 Ca at 3.17 Å
2) R-3m, 64.9 Å³ per formula unit, relative energy 0.5 kcal/mol
   Ca: 7 Si at 3.01–3.11 Å, 6 Ca at 3.84 Å
   Si: 3 Si at 2.38 Å, 3 Ca at 3.01 Å
   Si: 3 Si at 2.42 Å, 4 Ca at 3.07–3.11 Å
3) R-3m, 66.2 Å³ per formula unit, relative energy 0.0 kcal/mol
   Ca: 8 Si at 3.07–3.12 Å, 6 Ca at 3.81 Å
   Si: 3 Si at 2.41 Å, 4 Ca at 3.07–3.12 Å
4) I4_1/amd, 61.1 Å³ per formula unit, relative energy 3.9 kcal/mol
   Ca: 12 Si at 3.08–3.22 Å, 8 Ca at 3.98–4.26 Å
   Si: 3 Si at 2.29–2.39 Å, 6 Ca at 3.08–3.22 Å

---

## Polymorphs of CaSiO3 (±3 kJ/mol)

A) P-1, 65.7 Å³ per formula unit, energy above the lowest 0.0 kJ/mol
   Ca: 6 to 7 O at 2.26–2.59 Å
   Si: 4 O at 1.58–1.66 Å
   O: 1 to 2 Si at 1.58–1.66 Å, 1 to 3 Ca at 2.26–2.59 Å

B) Imma, 45.0 Å³ per formula unit, energy above the lowest 93.8 kJ/mol
   Ca: 12 O at 2.38–2.67 Å
   Si: 6 O at 1.78 Å
   O: 2 Si at 1.78 Å, 4 Ca at 2.38–2.67 Å

C) I4/mmm, 45.0 Å³ per formula unit, energy above the lowest 94.4 kJ/mol
   Ca: 12 O at 2.45–2.59 Å
   Si: 6 O at 1.78 Å
   O: 2 Si at 1.78 Å, 4 Ca at 2.45–2.59 Å

---

## Polymorphs of CaSm4Mo4O14 (±7 meV/atom)

a) R3m, 296.7 Å³ per formula unit, relative energy 107 meV/atom
   Ca: 7 O at 2.24–2.39 Å
   Sm: 8 O at 2.28–3.20 Å
   Mo: 6 O at 2.03–2.17 Å
   O: 0 to 2 Mo at 2.03–2.17 Å, 0 to 1 Ca at 2.24–2.39 Å, 2 to 4 Sm at 2.28–3.20 Å

b) Cm, 294.6 Å³ per formula unit, relative energy 0 meV/atom
   Ca: 6 O at 2.25–2.55 Å
   Sm: 7 to 8 O at 2.26–3.10 Å
   Mo: 5 to 6 O at 1.89–2.20 Å, 0 to 2 Mo at 2.59–2.76 Å
   O: 0 to 2 Mo at 1.89–2.20 Å, 1 to 4 Sm at 2.26–3.10 Å, 0 to 1 Ca at 2.25–2.55 Å

---

## Polymorphs of CaSmEuSbO6 (±6 kJ/mol)

a) P1, 138.0 Å³ per formula unit, energy above the lowest 0.0 kJ/mol
   Ca: 8 O at 2.36–3.02 Å
   Sm: 6 O at 2.26–2.33 Å
   Eu: 8 O at 2.45–2.99 Å
   Sb: 6 O at 1.97–2.00 Å
   O: 1 Sb at 1.97–2.00 Å, 1 Sm at 2.26–2.33 Å, 0 to 2 Ca at 2.36–3.02 Å, 0 to 2 Eu at 2.45–2.99 Å

b) F-43m, 144.8 Å³ per formula unit, energy above the lowest 138.2 kJ/mol
   Ca: 12 O at 2.95 Å
   Sm: 6 O at 2.22 Å
   Eu: 12 O at 2.95 Å
   Sb: 6 O at 1.95 Å
   O: 1 Sb at 1.95 Å, 1 Sm at 2.22 Å, 2 Eu at 2.95 Å, 2 Ca at 2.95 Å